# Polymorphs of MgFe6O8F4 (calculated, machine-learned potential, ±3 kcal/mol)

A) P1, 218.1 Å³ per formula unit, relative energy 7.2 kcal/mol; a = 5.042 Å, b = 5.080 Å, c = 8.762 Å, α = 87.7 °, β = 88.1 °, γ = 76.6 °
   Mg: 3 F at 1.91–2.39 Å, 3 O at 1.91–2.13 Å
   Fe: 3 to 5 O at 1.86–2.16 Å, 0 to 3 F at 1.93–2.20 Å
   O: 3 Fe at 1.86–2.16 Å, 0 to 1 Mg at 1.91–2.13 Å
   F: 0 to 1 Mg at 1.91–2.39 Å, 2 Fe at 1.93–2.20 Å
B) P1, 226.0 Å³ per formula unit, relative energy 0.9 kcal/mol; a = 5.013 Å, b = 5.159 Å, c = 9.136 Å, α = 93.0 °, β = 99.4 °, γ = 103.1 °
   Mg: 2 F at 1.93–2.08 Å, 3 O at 1.94–2.19 Å
   Fe: 3 to 5 O at 1.80–2.19 Å, 0 to 3 F at 1.93–2.37 Å
   O: 2 to 3 Fe at 1.80–2.19 Å, 0 to 1 Mg at 1.94–2.19 Å
   F: 0 to 1 Mg at 1.93–2.08 Å, 2 to 3 Fe at 1.93–2.37 Å
C) P1, 212.2 Å³ per formula unit, relative energy 4.8 kcal/mol; a = 4.957 Å, b = 4.978 Å, c = 8.750 Å, α = 88.2 °, β = 89.8 °, γ = 79.5 °
   Mg: 4 O at 1.92–2.06 Å, 2 F at 2.05 Å
   Fe: 3 to 5 O at 1.90–2.10 Å, 0 to 3 F at 1.92–2.23 Å
   O: 3 Fe at 1.90–2.10 Å, 0 to 1 Mg at 1.92–2.06 Å
   F: 2 to 3 Fe at 1.92–2.23 Å, 0 to 1 Mg at 2.05 Å
D) Cm, 219.6 Å³ per formula unit, relative energy 4.9 kcal/mol; a = 6.447 Å, b = 6.410 Å, c = 11.094 Å, β = 106.7 °
   Mg: 2 F at 1.88 Å, 2 O at 1.94–1.98 Å
   Fe: 3 to 4 O at 1.83–2.07 Å, 0 to 2 F at 1.91–2.25 Å
   O: 2 to 3 Fe at 1.83–2.07 Å, 0 to 1 Mg at 1.94–1.98 Å
   F: 0 to 1 Mg at 1.88 Å, 2 to 3 Fe at 1.91–2.25 Å
E) P1, 204.0 Å³ per formula unit, relative energy 0.5 kcal/mol; a = 4.804 Å, b = 4.807 Å, c = 8.833 Å, α = 90.7 °, β = 90.4 °, γ = 90.7 °
   Mg: 2 F at 1.86–1.99 Å, 4 O at 1.98–2.10 Å
   Fe: 4 O at 1.85–2.17 Å, 1 to 2 F at 1.93–2.38 Å
   O: 3 Fe at 1.85–2.17 Å, 0 to 1 Mg at 1.98–2.10 Å
   F: 0 to 1 Mg at 1.86–1.99 Å, 2 to 3 Fe at 1.93–2.38 Å
F) P1, 217.3 Å³ per formula unit, relative energy 0.0 kcal/mol; a = 5.035 Å, b = 5.066 Å, c = 8.639 Å, α = 90.6 °, β = 90.7 °, γ = 99.5 °
   Mg: 4 O at 1.94–2.24 Å, 2 F at 1.94–1.97 Å
   Fe: 1 to 2 F at 1.92–2.29 Å, 3 to 4 O at 1.84–2.33 Å
   O: 2 to 3 Fe at 1.84–2.33 Å, 0 to 1 Mg at 1.94–2.24 Å
   F: 0 to 1 Mg at 1.94–1.97 Å, 2 to 3 Fe at 1.92–2.29 Å
G) Cm, 226.3 Å³ per formula unit, relative energy 33.4 kcal/mol; a = 8.083 Å, b = 6.390 Å, c = 8.767 Å, β = 91.6 °
   Mg: 1 F at 1.87 Å, 3 O at 1.87–1.98 Å
   Fe: 3 to 4 O at 1.78–2.19 Å, 1 to 2 F at 1.94–2.36 Å, 0 to 1 Fe at 2.66 Å
   O: 0 to 1 Mg at 1.87–1.98 Å, 2 to 3 Fe at 1.78–2.19 Å
   F: 0 to 1 Mg at 1.87 Å, 2 to 3 Fe at 1.94–2.36 Å
H) P2/m, 200.1 Å³ per formula unit, relative energy 13.0 kcal/mol; a = 4.626 Å, b = 9.062 Å, c = 4.773 Å, β = 90.5 °
   Mg: 2 F at 1.89 Å, 4 O at 2.04 Å
   Fe: 4 O at 1.85–2.05 Å, 2 F at 2.06–2.21 Å
   O: 3 Fe at 1.85–2.05 Å, 0 to 1 Mg at 2.04 Å
   F: 3 Fe at 2.06–2.21 Å, 0 to 1 Mg at 1.89 Å

* * *

# Polymorphs of MgFe6Sb10I6O18 (±30 kJ/mol)

1) P1, 789.1 Å³ per formula unit, relative energy 0.0 kJ/mol; a = 7.998 Å, b = 8.758 Å, c = 12.213 Å, α = 82.5 °, β = 88.7 °, γ = 68.6 °
   Mg: 5 O at 1.96–2.17 Å
   Fe: 3 to 5 O at 1.89–2.36 Å, 1 to 2 I at 2.82–3.37 Å
   Sb: 2 to 4 O at 1.94–2.44 Å, 0 to 1 I at 2.91–3.31 Å
   I: 1 to 2 Fe at 2.82–3.37 Å, 0 to 2 Sb at 2.91–3.31 Å
   O: 1 to 3 Sb at 1.94–2.44 Å, 0 to 3 Fe at 1.89–2.36 Å, 0 to 1 Mg at 1.96–2.17 Å
2) P1, 825.2 Å³ per formula unit, relative energy 123.9 kJ/mol; a = 7.910 Å, b = 8.660 Å, c = 12.952 Å, α = 77.2 °, β = 88.8 °, γ = 72.8 °
   Mg: 4 O at 2.00–2.18 Å, 1 I at 2.77 Å
   Fe: 2 to 5 O at 1.93–2.53 Å, 1 to 2 I at 2.64–3.25 Å
   Sb: 2 to 5 O at 1.95–2.42 Å, 0 to 1 I at 3.27–3.29 Å
   I: 1 to 2 Fe at 2.64–3.25 Å, 0 to 1 Sb at 3.27–3.29 Å, 0 to 1 Mg at 2.77 Å
   O: 1 to 3 Sb at 1.95–2.42 Å, 0 to 3 Fe at 1.93–2.53 Å, 0 to 1 Mg at 2.00–2.18 Å
3) P1, 814.2 Å³ per formula unit, relative energy 129.7 kJ/mol; a = 7.983 Å, b = 8.835 Å, c = 12.616 Å, α = 75.3 °, β = 85.5 °, γ = 71.1 °
   Mg: 1 O at 1.95 Å, 3 I at 2.79–3.23 Å
   Fe: 3 to 5 O at 1.93–2.50 Å, 1 to 2 I at 2.77–3.48 Å
   Sb: 2 to 4 O at 1.93–2.35 Å, 0 to 2 I at 3.14–3.34 Å
   I: 0 to 1 Mg at 2.79–3.23 Å, 1 to 2 Fe at 2.77–3.48 Å, 0 to 2 Sb at 3.14–3.34 Å
   O: 1 to 3 Sb at 1.93–2.35 Å, 0 to 3 Fe at 1.93–2.50 Å, 0 to 1 Mg at 1.95 Å